Relaxed crystal structures (computed, from a machine-learned potential, ±0.03 eV/atom)

### Li4Mn2C4SO16
Space group Fddd (No. 70), 216 atoms in the conventional cell, origin choice 2
Cell: a = 12.614 Å, b = 12.991 Å, c = 13.876 Å
Li ×16 at 0.3297 0.6250 0.6250; neighbours 6 O at 2.08–2.35 Å
Li ×16 at 0.8750 0.1740 0.3750; neighbours 6 O at 2.10–2.41 Å
Mn ×16 at 0.0000 0.0000 0.5000; neighbours 6 O at 1.92–2.18 Å
C ×32 at 0.0250 0.2271 0.5442; neighbours 3 O at 1.26–1.29 Å
S ×8 at 0.3750 0.3750 0.8750; neighbours 4 O at 1.48 Å
O ×32 at 0.9552 0.1586 0.5321; neighbours 1 C at 1.26 Å, 2 Li at 2.09–2.41 Å, 1 Mn at 2.18 Å
O ×32 at 0.1000 0.2353 0.4812; neighbours 1 C at 1.29 Å, 1 Mn at 1.92 Å, 1 Li at 2.35 Å
O ×32 at 0.3053 0.4424 0.8173; neighbours 1 S at 1.48 Å, 2 Li at 2.08–2.10 Å
O ×32 at 0.2729 0.7116 0.8669; neighbours 1 C at 1.29 Å, 1 Mn at 1.94 Å, 1 Li at 2.19 Å
Volume 284.2 Å³ per formula unit, formation energy -1.823 eV/atom

---

### Na2MgNi5O10
Space group P1 (No. 1), 18 atoms in the conventional cell
Cell: a = 4.875 Å, b = 6.101 Å, c = 6.646 Å, α = 107.11 °, β = 95.80 °, γ = 103.24 °
Na ×1 at 0.9940 0.4930 0.9929; neighbours 6 O at 2.24–2.28 Å
Na ×1 at 0.8033 0.1184 0.6156; neighbours 6 O at 2.21–2.32 Å
Mg ×1 at 0.2081 0.8934 0.3943; neighbours 6 O at 2.09–2.24 Å
Ni ×1 at 0.0019 0.9985 0.0016; neighbours 6 O at 1.85–1.93 Å
Ni ×1 at 0.4023 0.8026 0.8034; neighbours 6 O at 1.86–2.07 Å
Ni ×1 at 0.8016 0.6117 0.5965; neighbours 6 O at 1.87–2.26 Å
Ni ×1 at 0.1998 0.3994 0.4000; neighbours 6 O at 1.87–2.11 Å
Ni ×1 at 0.5971 0.1917 0.2006; neighbours 6 O at 1.85–2.22 Å
O ×1 at 0.1126 0.9324 0.7241; neighbours 3 Ni at 1.87–2.06 Å, 1 Mg at 2.24 Å, 1 Na at 2.26 Å
O ×1 at 0.7182 0.6988 0.8745; neighbours 3 Ni at 1.86–1.92 Å, 1 Na at 2.27 Å
O ×1 at 0.0945 0.4826 0.6695; neighbours 3 Ni at 1.87–2.05 Å, 2 Na at 2.24 Å
O ×1 at 0.4939 0.7404 0.5245; neighbours 3 Ni at 1.90–2.11 Å, 1 Mg at 2.09 Å, 1 Na at 2.32 Å
O ×1 at 0.7083 0.1271 0.9369; neighbours 3 Ni at 1.85–2.07 Å, 2 Na at 2.22–2.25 Å
O ×1 at 0.2886 0.8675 0.0833; neighbours 3 Ni at 1.87–2.07 Å, 1 Mg at 2.11 Å, 1 Na at 2.27 Å
O ×1 at 0.4789 0.2508 0.4651; neighbours 3 Ni at 1.87–2.26 Å, 1 Mg at 2.16 Å, 1 Na at 2.21 Å
O ×1 at 0.9187 0.5442 0.3304; neighbours 3 Ni at 1.87–2.22 Å, 1 Mg at 2.16 Å, 1 Na at 2.25 Å
O ×1 at 0.2800 0.2965 0.1196; neighbours 3 Ni at 1.89 Å, 1 Na at 2.28 Å
O ×1 at 0.9065 0.0609 0.2744; neighbours 3 Ni at 1.87–2.10 Å, 1 Mg at 2.18 Å, 1 Na at 2.32 Å
Volume 180.9 Å³ per formula unit, formation energy -1.367 eV/atom

---

Relaxed crystal structures (±0.05 eV/atom)

### MoW3Te2Se6
Space group P3m1 (No. 156), 12 atoms in the conventional cell
Cell: a = 3.330 Å, c = 35.343 Å
Te ×1 at 0.6667 0.3333 0.0415; neighbours 3 Mo at 2.68 Å
Te ×1 at 0.6667 0.3333 0.1475; neighbours 3 Mo at 2.69 Å
Mo ×1 at 0.3333 0.6667 0.0944; neighbours 6 Te at 2.68 Å, 6 Mo at 3.33 Å
W ×1 at 0.3333 0.6667 0.4694; neighbours 6 Se at 2.54 Å
W ×1 at 0.6667 0.3333 0.2871; neighbours 6 Se at 2.54 Å
W ×1 at 0.6667 0.3333 0.6519; neighbours 6 Se at 2.53 Å
Se ×1 at 0.3333 0.6667 0.3339; neighbours 3 W at 2.54 Å
Se ×1 at 0.3333 0.6667 0.6986; neighbours 3 W at 2.53 Å
Se ×1 at 0.6667 0.3333 0.4227; neighbours 3 W at 2.54 Å
Se ×1 at 0.6667 0.3333 0.5162; neighbours 3 W at 2.54 Å
Se ×1 at 0.3333 0.6667 0.2403; neighbours 3 W at 2.54 Å
Se ×1 at 0.3333 0.6667 0.6051; neighbours 3 W at 2.54 Å
Volume 339.5 Å³ per formula unit, formation energy -0.516 eV/atom

---

### TmPt2
Space group Fd-3m (No. 227), 24 atoms in the conventional cell, origin choice 2
Cell: a = 7.546 Å
Tm ×8 at 0.3750 0.3750 0.3750; neighbours 12 Pt at 3.13 Å, 4 Tm at 3.27 Å
Pt ×16 at 0.2500 0.2500 0.0000; neighbours 6 Pt at 2.67 Å, 6 Tm at 3.13 Å
Volume 53.7 Å³ per formula unit, formation energy -1.114 eV/atom
Same arrangement of atoms: HfW2, MgCu2, ZrZn2, YbCo2

---

### UOF3
Space group R3m (No. 160), 15 atoms in the conventional cell
Cell: a = 4.202 Å, c = 15.896 Å
U ×3 at 0.6667 0.3333 0.0044; neighbours 1 O at 1.78 Å, 7 F at 1.97–2.43 Å
O ×3 at 0.0000 0.0000 0.7830; neighbours 1 U at 1.78 Å
F ×3 at 0.0000 0.0000 0.0011; neighbours 3 U at 2.43 Å
F ×3 at 0.3333 0.6667 0.9978; neighbours 3 U at 2.43 Å
F ×3 at 0.6667 0.3333 0.8804; neighbours 1 U at 1.97 Å
Volume 81.0 Å³ per formula unit, formation energy -3.584 eV/atom

---

### Sm2SiSeO4
Space group Pbcm (No. 57), 32 atoms in the conventional cell
Cell: a = 6.093 Å, b = 7.060 Å, c = 10.871 Å
Sm ×4 at 0.6072 0.2500 0.5000; neighbours 6 O at 2.42–2.45 Å, 4 Se at 3.09–3.75 Å
Sm ×4 at 0.8701 0.5331 0.7500; neighbours 6 O at 2.42–2.53 Å, 3 Se at 2.92–3.53 Å
Si ×4 at 0.1114 0.2500 0.5000; neighbours 4 O at 1.63 Å
Se ×4 at 0.5777 0.8843 0.7500; neighbours 7 Sm at 2.92–3.75 Å
O ×8 at 0.2713 0.4274 0.0325; neighbours 1 Si at 1.63 Å, 3 Sm at 2.42–2.53 Å
O ×8 at 0.0522 0.7364 0.1189; neighbours 1 Si at 1.63 Å, 3 Sm at 2.42–2.45 Å
Volume 116.9 Å³ per formula unit, formation energy -3.352 eV/atom

---

### K2U2O7
Space group P2_1/m (No. 11), 22 atoms in the conventional cell
Cell: a = 6.904 Å, b = 7.897 Å, c = 6.989 Å, β = 109.67 °
K ×2 at 0.0289 0.7500 0.4970; neighbours 7 O at 2.66–3.01 Å
K ×2 at 0.5000 0.0000 0.5000; neighbours 8 O at 2.65–3.24 Å
U ×2 at 0.5387 0.7500 0.0100; neighbours 7 O at 1.84–2.58 Å
U ×2 at 0.0000 0.0000 0.0000; neighbours 6 O at 1.87–2.20 Å
O ×4 at 0.3180 0.9522 0.0118; neighbours 3 U at 2.20–2.58 Å, 1 K at 3.24 Å
O ×4 at 0.9053 0.9772 0.7174; neighbours 1 U at 1.87 Å, 3 K at 2.68–2.75 Å
O ×2 at 0.4454 0.7500 0.7295; neighbours 1 U at 1.85 Å, 3 K at 2.65–2.79 Å
O ×2 at 0.3726 0.2500 0.7103; neighbours 1 U at 1.84 Å, 3 K at 2.66–2.78 Å
O ×2 at 0.1145 0.2500 0.9600; neighbours 3 U at 2.18–2.33 Å, 1 K at 3.01 Å
Volume 179.4 Å³ per formula unit, formation energy -3.092 eV/atom

---

### MgMn6O7F5
Space group P1 (No. 1), 19 atoms in the conventional cell
Cell: a = 4.816 Å, b = 4.930 Å, c = 8.982 Å, α = 89.90 °, β = 89.82 °, γ = 82.70 °
Mg ×1 at 0.5031 0.9946 0.1687; neighbours 2 F at 1.90 Å, 4 O at 1.99–2.10 Å
Mn ×1 at 0.9989 0.9863 0.9797; neighbours 3 O at 1.80–1.99 Å, 3 F at 2.03–2.31 Å
Mn ×1 at 0.9724 0.0179 0.6601; neighbours 3 O at 1.88–1.92 Å, 3 F at 2.04–2.19 Å, 1 Mn at 2.79 Å
Mn ×1 at 0.0052 0.0040 0.3505; neighbours 3 O at 1.78–2.03 Å, 3 F at 2.00–2.25 Å, 1 Mn at 2.79 Å
Mn ×1 at 0.5027 0.4961 0.1633; neighbours 4 O at 1.88–1.92 Å, 2 F at 2.33 Å
Mn ×1 at 0.4686 0.4604 0.8331; neighbours 4 O at 2.07–2.28 Å, 2 F at 2.20–2.40 Å
Mn ×1 at 0.5265 0.5080 0.4868; neighbours 4 O at 1.83–2.34 Å, 2 F at 2.02–2.22 Å
O ×1 at 0.8521 0.8228 0.4944; neighbours 3 Mn at 1.78–2.34 Å
O ×1 at 0.6507 0.2404 0.0197; neighbours 3 Mn at 1.88–2.12 Å, 1 Mg at 1.99 Å
O ×1 at 0.6750 0.3032 0.6442; neighbours 3 Mn at 1.83–2.07 Å
O ×1 at 0.6593 0.2621 0.3203; neighbours 3 Mn at 1.91–1.98 Å, 1 Mg at 2.10 Å
O ×1 at 0.3466 0.7429 0.0172; neighbours 3 Mn at 1.88–2.19 Å, 1 Mg at 2.05 Å
O ×1 at 0.3602 0.7388 0.3211; neighbours 3 Mn at 1.92–2.03 Å, 1 Mg at 2.04 Å
O ×1 at 0.1303 0.1771 0.8298; neighbours 3 Mn at 1.80–2.28 Å
F ×1 at 0.8224 0.7620 0.8246; neighbours 3 Mn at 2.03–2.40 Å
F ×1 at 0.8588 0.7773 0.1544; neighbours 1 Mg at 1.91 Å, 3 Mn at 2.04–2.34 Å
F ×1 at 0.3177 0.7330 0.6484; neighbours 3 Mn at 2.02–2.20 Å
F ×1 at 0.1847 0.2445 0.4938; neighbours 3 Mn at 2.02–2.22 Å
F ×1 at 0.1510 0.2148 0.1827; neighbours 1 Mg at 1.90 Å, 3 Mn at 2.00–2.33 Å
Volume 211.5 Å³ per formula unit, formation energy -2.314 eV/atom

---

### Os3H2C10O10
Space group P-1 (No. 2), 50 atoms in the conventional cell
Cell: a = 8.432 Å, b = 8.956 Å, c = 11.612 Å, α = 91.80 °, β = 98.98 °, γ = 117.23 °
H ×2 at 0.9780 0.4423 0.8827; neighbours 2 Os at 1.83 Å
H ×2 at 0.9944 0.3679 0.6896; neighbours 2 Os at 1.83 Å
Os ×2 at 0.9767 0.5498 0.7508; neighbours 2 H at 1.83 Å, 3 C at 1.90–1.93 Å, 2 Os at 2.68–2.83 Å
Os ×2 at 0.8866 0.2338 0.7988; neighbours 2 H at 1.83 Å, 3 C at 1.91 Å, 2 Os at 2.68–2.83 Å
Os ×2 at 0.6041 0.3119 0.7108; neighbours 4 C at 1.92–1.95 Å, 2 Os at 2.83 Å
C ×2 at 0.3618 0.7594 0.4396; neighbours 1 O at 1.14 Å, 1 Os at 1.95 Å
C ×2 at 0.3768 0.1122 0.7040; neighbours 1 O at 1.15 Å, 1 Os at 1.92 Å
C ×2 at 0.7608 0.3240 0.2154; neighbours 1 O at 1.14 Å, 1 Os at 1.93 Å
C ×2 at 0.9386 0.7210 0.8225; neighbours 1 O at 1.15 Å, 1 Os at 1.90 Å
C ×2 at 0.2060 0.9699 0.3040; neighbours 1 O at 1.14 Å, 1 Os at 1.91 Å
C ×2 at 0.3740 0.6171 0.1245; neighbours 1 O at 1.14 Å, 1 Os at 1.95 Å
C ×2 at 0.9488 0.6365 0.6055; neighbours 1 O at 1.14 Å, 1 Os at 1.91 Å
C ×2 at 0.8912 0.7695 0.1369; neighbours 1 O at 1.14 Å, 1 Os at 1.92 Å
C ×2 at 0.2423 0.8902 0.0861; neighbours 1 O at 1.14 Å, 1 Os at 1.91 Å
C ×2 at 0.5074 0.4573 0.6516; neighbours 1 O at 1.14 Å, 1 Os at 1.92 Å
O ×2 at 0.9128 0.8212 0.8676; neighbours 1 C at 1.15 Å
O ×2 at 0.6064 0.2455 0.1977; neighbours 1 C at 1.14 Å
O ×2 at 0.6839 0.0425 0.9861; neighbours 1 C at 1.14 Å
O ×2 at 0.6431 0.4255 0.9724; neighbours 1 C at 1.14 Å
O ×2 at 0.2366 0.9982 0.6988; neighbours 1 C at 1.15 Å
O ×2 at 0.4494 0.5441 0.6169; neighbours 1 C at 1.14 Å
O ×2 at 0.2559 0.0877 0.3691; neighbours 1 C at 1.14 Å
O ×2 at 0.3400 0.8041 0.5263; neighbours 1 C at 1.14 Å
O ×2 at 0.2376 0.2240 0.9034; neighbours 1 C at 1.14 Å
O ×2 at 0.0709 0.3137 0.4822; neighbours 1 C at 1.14 Å
Volume 382.4 Å³ per formula unit, formation energy -0.640 eV/atom

---

### PbGa2Se4
Space group Fddd (No. 70), 224 atoms in the conventional cell, origin choice 2
Cell: a = 12.697 Å, b = 21.141 Å, c = 21.353 Å
Ga ×32 at 0.6233 0.9889 0.9996; neighbours 4 Se at 2.38–2.43 Å
Ga ×32 at 0.6655 0.8044 0.0002; neighbours 4 Se at 2.37–2.43 Å
Pb ×16 at 0.8750 0.8750 0.1221; neighbours 8 Se at 3.14–3.21 Å
Pb ×8 at 0.1250 0.1250 0.1250; neighbours 8 Se at 3.15–3.20 Å
Pb ×8 at 0.8750 0.8750 0.3750; neighbours 8 Se at 3.16–3.19 Å
Se ×32 at 0.9984 0.4071 0.2510; neighbours 2 Ga at 2.38–2.43 Å, 2 Pb at 3.14 Å
Se ×32 at 0.9989 0.7498 0.3361; neighbours 2 Ga at 2.42 Å, 2 Pb at 3.19–3.21 Å
Se ×32 at 0.9846 0.9174 0.2488; neighbours 2 Ga at 2.37–2.43 Å, 2 Pb at 3.16 Å
Se ×32 at 0.2510 0.2499 0.0865; neighbours 2 Ga at 2.42 Å, 2 Pb at 3.17–3.20 Å
Volume 179.1 Å³ per formula unit, formation energy -0.686 eV/atom